Coordination of Th by O alone, 360 crystal sites (calculated)

neighbours,share
8,62%
9,14%
12,8%
10,6%
6,5%
7,3%
other,2%


Lowest-energy products of mixtures of solids, 0 K

ThO2 + Al2O3: no products of lower energy found

PdTe2 + RuTe2: no products of lower energy found

GeI2 + CsI = CsGeI3
Formation energies (kJ/mol): GeI2 -89.4; CsI -348.2; CsGeI3 -449.0.
ΔE = 1×(-449.0) − 1×(-89.4) − 1×(-348.2) ≈ -11 ± 4 kJ/mol

5 MoCl4 + 4 Pa = 3 Mo + 2 MoCl2 + 4 PaCl4
Formation energies (kJ/mol): MoCl4 -462.7; Pa 0.0; Mo 0.0; MoCl2 -310.1; PaCl4 -1070.8.
ΔE = 3×(0.0) + 2×(-310.1) + 4×(-1070.8) − 5×(-462.7) − 4×(0.0) ≈ -2590 ± 60 kJ/mol